LOs3 (P6_3/mmc), L = Mn, Tc and Re (computed, machine-learned potential, ±1.2 kcal/mol per atom)

- MnOs3: a 5.374 Å, c 4.238 Å, L–Os distance 2.61 Å, formation energy 2 kcal/mol
- TcOs3: a 5.464 Å, c 4.317 Å, L–Os distance 2.67 Å, formation energy -7 kcal/mol
- ReOs3: a 5.477 Å, c 4.327 Å, L–Os distance 2.68 Å, formation energy -8 kcal/mol